## Crystal structures (calculated, ±0.03 eV per atom)

SnSi2O6
Space group Pbca (No. 61), 72 atoms in the conventional cell
Cell: a = 5.312 Å, b = 18.148 Å, c = 8.863 Å
Si ×8 at 0.9449 0.2240 0.1651; neighbours 4 O at 1.59–1.67 Å
Si ×8 at 0.7768 0.5259 0.3335; neighbours 4 O at 1.59–1.67 Å
Sn ×8 at 0.6060 0.1254 0.6418; neighbours 6 O at 1.95–2.12 Å
O ×8 at 0.5409 0.6992 0.9930; neighbours 1 Si at 1.59 Å, 1 Sn at 1.96 Å
O ×8 at 0.2549 0.9484 0.4953; neighbours 1 Si at 1.59 Å, 1 Sn at 1.95 Å
O ×8 at 0.7827 0.0656 0.8181; neighbours 1 Si at 1.67 Å, 2 Sn at 2.06–2.12 Å
O ×8 at 0.0396 0.9460 0.7629; neighbours 2 Si at 1.61 Å
O ×8 at 0.5676 0.8156 0.1798; neighbours 1 Si at 1.67 Å, 2 Sn at 2.06–2.12 Å
O ×8 at 0.8119 0.6962 0.2432; neighbours 2 Si at 1.61 Å
Volume 106.8 Å³ per formula unit, formation energy -24.58 eV per formula unit

---

Y2Sn3Si3O12
Space group Ia-3d (No. 230), 160 atoms in the conventional cell
Cell: a = 12.827 Å
Y ×16 at 0.2500 0.2500 0.7500; neighbours 6 O at 2.24 Å
Si ×24 at 0.0000 0.2500 0.8750; neighbours 4 O at 1.65 Å
Sn ×24 at 0.0000 0.2500 0.6250; neighbours 8 O at 2.53–2.70 Å
O ×96 at 0.0879 0.2020 0.2949; neighbours 1 Si at 1.65 Å, 1 Y at 2.24 Å, 2 Sn at 2.53–2.70 Å
Volume 263.8 Å³ per formula unit, formation energy -55.02 eV per formula unit

---

ZnSnSi2O6
Space group C2/c (No. 15), 40 atoms in the conventional cell
Cell: a = 10.753 Å, b = 9.543 Å, c = 5.416 Å, β = 109.88 °
Zn ×4 at 0.5000 0.2089 0.7500; neighbours 4 O at 1.93–1.98 Å
Si ×8 at 0.2699 0.0950 0.2794; neighbours 4 O at 1.60–1.64 Å
Sn ×4 at 0.5000 0.3503 0.2500; neighbours 4 O at 2.13–2.29 Å
O ×8 at 0.2695 0.9899 0.0413; neighbours 2 Si at 1.63 Å
O ×8 at 0.4089 0.1803 0.3797; neighbours 1 Si at 1.62 Å, 1 Zn at 1.93 Å, 1 Sn at 2.13 Å
O ×8 at 0.6430 0.3055 0.6648; neighbours 1 Si at 1.60 Å, 1 Zn at 1.98 Å, 1 Sn at 2.29 Å
Volume 130.7 Å³ per formula unit, formation energy -24.96 eV per formula unit

## Crystal structures (±0.7 kcal/mol per atom)

### ZnSnSi4O10
Space group P4/ncc (No. 130), 64 atoms in the conventional cell, origin choice 2
Cell: a = 7.435 Å, c = 14.722 Å
Zn ×4 at 0.7500 0.2500 0.5000; neighbours 4 O at 2.03 Å
Si ×16 at 0.3896 0.9871 0.6467; neighbours 4 O at 1.61 Å
Sn ×4 at 0.7500 0.7500 0.6177; neighbours 4 O at 2.34 Å
O ×16 at 0.4600 0.8395 0.5752; neighbours 1 Si at 1.61 Å, 1 Zn at 2.03 Å, 1 Sn at 2.34 Å
O ×16 at 0.5118 0.8228 0.3683; neighbours 2 Si at 1.61 Å
O ×8 at 0.9247 0.4247 0.2500; neighbours 2 Si at 1.61 Å
Volume 203.5 Å³ per formula unit, formation energy -999 kcal/mol

### SrSiO3
Space group C2/c (No. 15), 60 atoms in the conventional cell
Cell: a = 12.292 Å, b = 7.120 Å, c = 10.842 Å, β = 111.62 °
Sr ×8 at 0.9133 0.2409 0.0009; neighbours 8 O at 2.45–2.72 Å
Sr ×4 at 0.2500 0.7500 0.5000; neighbours 8 O at 2.47–2.71 Å
Si ×8 at 0.8759 0.4578 0.2537; neighbours 4 O at 1.59–1.67 Å
Si ×4 at 0.0000 0.8319 0.2500; neighbours 4 O at 1.59–1.66 Å
O ×8 at 0.8732 0.4079 0.3955; neighbours 1 Si at 1.59 Å, 3 Sr at 2.47–2.72 Å
O ×8 at 0.7775 0.4059 0.1149; neighbours 1 Si at 1.59 Å, 3 Sr at 2.45–2.71 Å
O ×8 at 0.8932 0.6896 0.2518; neighbours 2 Si at 1.66 Å, 2 Sr at 2.67–2.68 Å
O ×8 at 0.9527 0.9345 0.1103; neighbours 1 Si at 1.59 Å, 3 Sr at 2.45–2.68 Å
O ×4 at 0.0000 0.3683 0.2500; neighbours 2 Si at 1.67 Å, 2 Sr at 2.67 Å
Volume 73.5 Å³ per formula unit, formation energy -394 kcal/mol